## Relaxed crystal structures (computed, machine-learned potential, ±0.05 eV per atom)

### K2CoH2S2O10
Space group P-1 (No. 2), 17 atoms in the conventional cell
Cell: a = 4.689 Å, b = 6.037 Å, c = 8.759 Å, α = 90.70 °, β = 102.23 °, γ = 101.22 °
K ×2 at 0.6799 0.3605 0.7442
Co ×1 at 0.0000 0.0000 0.0000
H ×2 at 0.4229 0.0106 0.4889
S ×2 at 0.2870 0.7857 0.7809
O ×2 at 0.1719 0.1571 0.8369
O ×2 at 0.6056 0.8730 0.8244
O ×2 at 0.7976 0.3855 0.3447
O ×2 at 0.1574 0.7205 0.9161
O ×2 at 0.1362 0.9859 0.7079
Volume 237.3 Å³ per formula unit, formation energy -21.46 eV per formula unit

### K2CoH12S2O14
Space group P2_1/c (No. 14), 62 atoms in the conventional cell
Cell: a = 6.110 Å, b = 12.050 Å, c = 8.954 Å, β = 104.24 °
K ×4 at 0.1582 0.3401 0.8662
Co ×2 at 0.5000 0.0000 0.0000
H ×4 at 0.1778 0.0853 0.7775
H ×4 at 0.4077 0.1223 0.7443
H ×4 at 0.5734 0.1021 0.2699
H ×4 at 0.5020 0.1927 0.1430
H ×4 at 0.1593 0.9396 0.1044
H ×4 at 0.1641 0.8546 0.9725
S ×4 at 0.7783 0.1324 0.5866
O ×4 at 0.9286 0.2297 0.5951
O ×4 at 0.7572 0.0746 0.4395
O ×4 at 0.8812 0.0563 0.7141
O ×4 at 0.5535 0.1691 0.6021
O ×4 at 0.3305 0.1111 0.8265
O ×4 at 0.4656 0.1177 0.1710
O ×4 at 0.1999 0.9313 0.0060
Volume 319.5 Å³ per formula unit, formation energy -45.09 eV per formula unit

### K2CoH12Se2O14
Space group P-1 (No. 2), 62 atoms in the conventional cell
Cell: a = 7.469 Å, b = 8.436 Å, c = 12.500 Å, α = 87.29 °, β = 89.99 °, γ = 75.80 °
K ×2 at 0.1014 0.4564 0.8091
K ×2 at 0.3637 0.1197 0.3308
Co ×1 at 0.5000 0.5000 0.5000
Co ×1 at 0.0000 0.0000 0.0000
H ×2 at 0.9031 0.3375 0.4170
H ×2 at 0.5359 0.1980 0.9392
H ×2 at 0.7502 0.2154 0.7560
H ×2 at 0.7132 0.2346 0.2287
H ×2 at 0.3106 0.8788 0.5297
H ×2 at 0.1893 0.6737 0.0136
H ×2 at 0.3548 0.6405 0.6883
H ×2 at 0.2047 0.9354 0.1711
H ×2 at 0.9065 0.6282 0.5686
H ×2 at 0.6692 0.8061 0.0592
H ×2 at 0.3298 0.5094 0.2841
H ×2 at 0.1883 0.0368 0.8036
Se ×2 at 0.1159 0.0794 0.6219
Se ×2 at 0.3489 0.4428 0.1068
O ×2 at 0.1252 0.2678 0.6257
O ×2 at 0.2604 0.2922 0.1435
O ×2 at 0.3020 0.9979 0.5364
O ×2 at 0.1668 0.5636 0.0261
O ×2 at 0.0216 0.3260 0.3827
O ×2 at 0.4128 0.2632 0.9206
O ×2 at 0.7910 0.0971 0.7535
O ×2 at 0.6607 0.3508 0.2348
O ×2 at 0.7185 0.4281 0.7833
O ×2 at 0.7547 0.0144 0.2635
O ×2 at 0.3355 0.6743 0.5362
O ×2 at 0.2201 0.8715 0.0155
O ×2 at 0.3716 0.4209 0.4093
O ×2 at 0.1221 0.1061 0.9166
Volume 381.3 Å³ per formula unit, formation energy -31.19 eV per formula unit